Crystal structures (calculated, ±3 kJ/mol per atom)

### Na6MgNb5Si6P3O36
Space group Cc (No. 9), 228 atoms in the conventional cell
Cell: a = 15.307 Å, b = 8.792 Å, c = 22.136 Å, β = 90.27 °
Na ×4 at 0.5009 0.8855 0.7656; neighbours 7 O at 2.23–2.88 Å
Na ×4 at 0.8140 0.8040 0.7659; neighbours 7 O at 2.30–2.85 Å
Na ×4 at 0.6580 0.3032 0.4011; neighbours 8 O at 2.42–2.91 Å
Na ×4 at 0.9851 0.0068 0.4995; neighbours 6 O at 2.44–2.64 Å
Na ×4 at 0.8252 0.5044 0.1695; neighbours 6 O at 2.29–2.66 Å
Na ×4 at 0.6814 0.1010 0.8349; neighbours 6 O at 2.34–2.93 Å
Mg ×4 at 0.8239 0.5089 0.3140; neighbours 6 O at 1.97–2.42 Å
Nb ×4 at 0.5050 0.5032 0.6392; neighbours 6 O at 1.89–2.04 Å
Nb ×4 at 0.9985 0.9940 0.3567; neighbours 6 O at 1.91–2.03 Å
Nb ×4 at 0.8386 0.5047 0.0235; neighbours 6 O at 1.90–2.07 Å
Nb ×4 at 0.6658 0.9953 0.9800; neighbours 6 O at 1.91–2.03 Å
Nb ×4 at 0.6678 0.9972 0.6870; neighbours 6 O at 1.88–2.11 Å
Si ×4 at 0.6471 0.6454 0.7497; neighbours 4 O at 1.57–1.65 Å
Si ×4 at 0.8328 0.2119 0.4151; neighbours 4 O at 1.58–1.64 Å
Si ×4 at 0.9758 0.6336 0.4126; neighbours 4 O at 1.56–1.68 Å
Si ×4 at 0.5200 0.1382 0.0867; neighbours 4 O at 1.60–1.64 Å
Si ×4 at 0.6694 0.7084 0.0801; neighbours 4 O at 1.59–1.65 Å
Si ×4 at 0.8108 0.1457 0.0846; neighbours 4 O at 1.60–1.65 Å
P ×4 at 0.8573 0.1445 0.7461; neighbours 4 O at 1.49–1.56 Å
P ×4 at 0.5059 0.2184 0.7476; neighbours 4 O at 1.51–1.55 Å
P ×4 at 0.6885 0.6399 0.4174; neighbours 4 O at 1.50–1.57 Å
O ×4 at 0.9058 0.0849 0.6912; neighbours 1 P at 1.52 Å, 1 Nb at 2.04 Å
O ×4 at 0.5066 0.3175 0.6910; neighbours 1 P at 1.53 Å, 1 Nb at 2.00 Å
O ×4 at 0.5860 0.5961 0.6922; neighbours 1 Si at 1.63 Å, 1 Nb at 1.89 Å
O ×4 at 0.5855 0.3855 0.3093; neighbours 1 Si at 1.65 Å, 1 Nb at 1.95 Å, 2 Na at 2.42–2.88 Å
O ×4 at 0.5138 0.6774 0.3035; neighbours 1 P at 1.54 Å, 1 Nb at 2.01 Å
O ×4 at 0.9021 0.9257 0.3032; neighbours 1 P at 1.56 Å, 1 Nb at 1.98 Å, 1 Na at 2.85 Å
O ×4 at 0.7346 0.6380 0.3577; neighbours 1 P at 1.50 Å, 1 Mg at 2.03 Å, 1 Na at 2.49 Å
O ×4 at 0.8052 0.3115 0.3588; neighbours 1 Si at 1.58 Å, 1 Mg at 2.02 Å, 2 Na at 2.30–2.45 Å
O ×4 at 0.9334 0.5737 0.3530; neighbours 1 Si at 1.56 Å, 1 Mg at 1.97 Å, 1 Na at 2.23 Å
O ×4 at 0.9186 0.3979 0.9736; neighbours 1 Si at 1.64 Å, 1 Nb at 1.90 Å
O ×4 at 0.8475 0.6888 0.9768; neighbours 1 Si at 1.63 Å, 1 Nb at 1.93 Å
O ×4 at 0.7348 0.4457 0.9681; neighbours 1 P at 1.52 Å, 1 Nb at 2.07 Å, 1 Na at 2.91 Å
O ×4 at 0.5810 0.0880 0.0317; neighbours 1 Si at 1.60 Å, 1 Nb at 1.92 Å
O ×4 at 0.6548 0.7983 0.0175; neighbours 1 Si at 1.61 Å, 1 Nb at 1.93 Å, 1 Na at 2.73 Å
O ×4 at 0.7598 0.0573 0.0315; neighbours 1 Si at 1.61 Å, 1 Nb at 1.91 Å
O ×4 at 0.7561 0.8860 0.6476; neighbours 1 Si at 1.65 Å, 1 Nb at 1.89 Å, 1 Na at 2.85 Å
O ×4 at 0.6730 0.1689 0.6362; neighbours 1 Si at 1.65 Å, 1 Nb at 1.88 Å
O ×4 at 0.5667 0.9146 0.6498; neighbours 1 Si at 1.64 Å, 1 Nb at 1.89 Å, 1 Na at 2.77 Å
O ×4 at 0.9087 0.9204 0.5898; neighbours 1 Si at 1.61 Å, 1 Nb at 1.97 Å, 1 Na at 2.44 Å
O ×4 at 0.5856 0.4031 0.5878; neighbours 1 Si at 1.62 Å, 1 Nb at 1.90 Å, 1 Na at 2.64 Å
O ×4 at 0.5060 0.6794 0.5865; neighbours 1 Si at 1.62 Å, 1 Nb at 1.94 Å, 1 Na at 2.47 Å
O ×4 at 0.5974 0.5600 0.4119; neighbours 1 P at 1.57 Å, 1 Nb at 2.03 Å, 2 Na at 2.45–2.64 Å
O ×4 at 0.9214 0.1095 0.4067; neighbours 1 Si at 1.64 Å, 1 Nb at 1.91 Å, 1 Na at 2.44 Å
O ×4 at 0.9883 0.8232 0.4095; neighbours 1 Si at 1.68 Å, 1 Nb at 1.91 Å, 2 Na at 2.57–2.61 Å
O ×4 at 0.7401 0.4297 0.2491; neighbours 1 Si at 1.57 Å, 1 Mg at 2.04 Å, 2 Na at 2.29–2.37 Å
O ×4 at 0.9236 0.3753 0.2483; neighbours 1 P at 1.51 Å, 3 Na at 2.34–2.56 Å, 1 Mg at 2.42 Å
O ×4 at 0.8568 0.6856 0.2475; neighbours 1 P at 1.49 Å, 1 Mg at 2.20 Å, 2 Na at 2.33–2.40 Å
O ×4 at 0.9264 0.5563 0.0833; neighbours 1 Si at 1.60 Å, 1 Nb at 1.93 Å, 1 Na at 2.51 Å
O ×4 at 0.7566 0.6101 0.0800; neighbours 1 Si at 1.59 Å, 1 Nb at 2.00 Å, 1 Na at 2.42 Å
O ×4 at 0.8117 0.3253 0.0732; neighbours 1 Si at 1.60 Å, 1 Nb at 1.97 Å, 1 Na at 2.66 Å
O ×4 at 0.5761 0.9277 0.9211; neighbours 1 Si at 1.64 Å, 1 Nb at 1.98 Å, 2 Na at 2.43–2.93 Å
O ×4 at 0.7523 0.9097 0.9242; neighbours 1 Si at 1.64 Å, 1 Nb at 1.97 Å, 2 Na at 2.42–2.81 Å
O ×4 at 0.6711 0.1937 0.9336; neighbours 1 P at 1.53 Å, 1 Nb at 2.03 Å, 1 Na at 2.34 Å
O ×4 at 0.7647 0.0743 0.7471; neighbours 1 P at 1.55 Å, 1 Nb at 2.10 Å, 2 Na at 2.34–2.53 Å
O ×4 at 0.5877 0.1145 0.7485; neighbours 1 P at 1.55 Å, 1 Nb at 2.11 Å, 2 Na at 2.39–2.44 Å
O ×4 at 0.6557 0.8328 0.7489; neighbours 1 Si at 1.65 Å, 1 Nb at 2.00 Å, 2 Na at 2.44–2.46 Å
Volume 744.8 Å³ per formula unit, formation energy -15545 kJ/mol

### Na21Mg8Nb4Si3P15O72
Space group P1 (No. 1), 123 atoms in the conventional cell
Cell: a = 8.861 Å, b = 8.866 Å, c = 21.561 Å, α = 89.46 °, β = 89.66 °, γ = 60.15 °
Na: neighbours 6 to 8 O at 2.26–3.05 Å
Mg: neighbours 6 O at 1.93–2.20 Å
Nb: neighbours 6 O at 1.84–2.08 Å
Si: neighbours 4 O at 1.55–1.72 Å
P: neighbours 4 O at 1.49–1.62 Å
O: neighbours 0 to 1 P at 1.49–1.62 Å, 0 to 1 Mg at 1.93–2.20 Å, 0 to 3 Na at 2.26–3.05 Å, 0 to 1 Nb at 1.84–2.08 Å, 0 to 1 Si at 1.55–1.72 Å
Volume 1469.1 Å³ per formula unit, formation energy -32366 kJ/mol